## Crystal structures of MgY2Mn2S2O5 (calculated, ±1.9 kcal/mol)

A) Imm2, 169.3 Å³ per formula unit, relative energy 13.2 kcal/mol; a = 3.891 Å, b = 3.936 Å, c = 22.115 Å
   Y: 4 O at 2.24–2.59 Å, 5 S at 2.76–3.19 Å
   Mg: 5 O at 1.95–2.10 Å, 1 S at 2.63 Å
   Mn: 4 to 5 O at 1.89–1.99 Å, 0 to 1 S at 2.32 Å
   S: 0 to 1 Mn at 2.32 Å, 5 Y at 2.76–3.19 Å, 0 to 1 Mg at 2.63 Å
   O: 0 to 3 Mn at 1.89–1.99 Å, 0 to 2 Mg at 1.95–2.10 Å, 0 to 2 Y at 2.24–2.59 Å

B) Immm, 166.6 Å³ per formula unit, relative energy 0.0 kcal/mol; a = 3.833 Å, b = 3.879 Å, c = 22.410 Å
   Y: 4 O at 2.36–2.51 Å, 5 S at 2.88–2.90 Å
   Mg: 4 O at 1.94–2.07 Å
   Mn: 5 O at 1.94–2.05 Å, 1 S at 2.56 Å
   S: 1 Mn at 2.56 Å, 5 Y at 2.88–2.90 Å
   O: 2 Mn at 1.94–2.05 Å, 0 to 2 Y at 2.36–2.51 Å, 0 to 2 Mg at 1.94–2.07 Å

C) I-4m2, 193.5 Å³ per formula unit, relative energy 31.4 kcal/mol; a = 3.757 Å, c = 27.413 Å
   Y: 4 O at 2.17–2.23 Å, 4 S at 3.13 Å
   Mg: 4 S at 2.46 Å
   Mn: 5 O at 1.80–2.02 Å
   S: 2 Mg at 2.46 Å, 4 Y at 3.13 Å
   O: 2 Mn at 1.80–2.02 Å, 0 to 2 Y at 2.17–2.23 Å

---

## Crystal structures of MgY2Mo2Cl2O8 (±10 kJ/mol)

A) C2, 248.0 Å³ per formula unit, relative energy 0.0 kJ/mol; a = 12.080 Å, b = 5.897 Å, c = 7.109 Å, β = 101.6 °
   Y: 6 O at 2.17–2.47 Å, 2 Cl at 2.81–3.64 Å
   Mg: 4 O at 2.10 Å, 2 Cl at 2.53 Å
   Mo: 4 O at 1.76–1.92 Å
   Cl: 1 Mg at 2.53 Å, 2 Y at 2.81–3.64 Å
   O: 1 Mo at 1.76–1.92 Å, 0 to 1 Mg at 2.10 Å, 1 to 2 Y at 2.17–2.47 Å

B) C2, 239.1 Å³ per formula unit, relative energy 25.8 kJ/mol; a = 10.590 Å, b = 7.021 Å, c = 6.853 Å, β = 110.2 °
   Y: 6 O at 2.24–2.47 Å, 2 Cl at 2.85–2.97 Å
   Mg: 4 O at 2.10–2.15 Å, 2 Cl at 2.54 Å
   Mo: 4 O at 1.81–1.83 Å
   Cl: 1 Mg at 2.54 Å, 2 Y at 2.85–2.97 Å
   O: 1 Mo at 1.81–1.83 Å, 1 to 2 Y at 2.24–2.47 Å, 0 to 1 Mg at 2.10–2.15 Å

C) P1, 227.3 Å³ per formula unit, relative energy 25.1 kJ/mol; a = 5.506 Å, b = 6.791 Å, c = 6.850 Å, α = 64.8 °, β = 80.2 °, γ = 80.8 °
   Y: 5 O at 2.18–2.46 Å, 2 Cl at 2.84–3.31 Å
   Mg: 4 O at 1.97–2.14 Å, 1 Cl at 2.54 Å
   Mo: 5 O at 1.76–2.13 Å, 1 Cl at 2.60–2.73 Å
   Cl: 0 to 1 Mg at 2.54 Å, 1 Mo at 2.60–2.73 Å, 2 Y at 2.84–3.31 Å
   O: 1 to 2 Mo at 1.76–2.13 Å, 0 to 1 Mg at 1.97–2.14 Å, 0 to 2 Y at 2.18–2.46 Å

---

## Crystal structures of MgY2S4 (±5 kJ/mol)

1) Fd-3m, 169.6 Å³ per formula unit, energy above the lowest 1.8 kJ/mol; a = 11.071 Å
   Y: 6 S at 2.72 Å
   Mg: 4 S at 2.48 Å
   S: 1 Mg at 2.48 Å, 3 Y at 2.72 Å
2) Pca2_1, 149.0 Å³ per formula unit, energy above the lowest 0.0 kJ/mol; a = 12.564 Å, b = 7.496 Å, c = 12.653 Å
   Y: 6 to 7 S at 2.65–2.97 Å
   Mg: 6 S at 2.52–2.70 Å
   S: 1 to 2 Mg at 2.52–2.70 Å, 3 to 4 Y at 2.65–2.97 Å
3) Pnma, 169.6 Å³ per formula unit, energy above the lowest 12.4 kJ/mol; a = 13.374 Å, b = 7.823 Å, c = 6.484 Å
   Y: 6 S at 2.69–2.79 Å
   Mg: 4 S at 2.37–2.46 Å
   S: 1 Mg at 2.37–2.46 Å, 3 Y at 2.69–2.79 Å
4) Cmc2_1, 148.6 Å³ per formula unit, energy above the lowest 0.3 kJ/mol; a = 3.760 Å, b = 12.400 Å, c = 12.744 Å
   Y: 6 to 7 S at 2.68–2.97 Å
   Mg: 6 S at 2.52–2.62 Å
   S: 1 to 2 Mg at 2.52–2.62 Å, 3 to 4 Y at 2.68–2.97 Å
5) I-42d, 138.9 Å³ per formula unit, energy above the lowest 41.9 kJ/mol; a = 8.104 Å, c = 8.457 Å
   Y: 8 S at 2.68–3.08 Å
   Mg: 4 S at 2.58 Å
   S: 1 Mg at 2.58 Å, 4 Y at 2.68–3.08 Å
6) Pnma, 158.2 Å³ per formula unit, energy above the lowest 43.0 kJ/mol; a = 12.544 Å, b = 3.819 Å, c = 13.213 Å
   Y: 6 S at 2.64–2.80 Å
   Mg: 5 S at 2.54–2.62 Å
   S: 0 to 3 Mg at 2.54–2.62 Å, 2 to 4 Y at 2.64–2.80 Å

---

## Crystal structures of MgY2Se4

1) Pnma, 180.8 Å³ per formula unit, energy above the lowest 168.4 kJ/mol
   Y: 6 to 7 Se at 2.67–3.14 Å
   Mg: 4 Se at 2.43–2.59 Å
   Se: 1 Mg at 2.43–2.59 Å, 2 to 4 Y at 2.67–3.14 Å

2) Fd-3m, 192.5 Å³ per formula unit, energy above the lowest 0.0 kJ/mol
   Y: 6 Se at 2.84 Å
   Mg: 4 Se at 2.58 Å
   Se: 1 Mg at 2.58 Å, 3 Y at 2.84 Å

3) Pnma, 192.3 Å³ per formula unit, energy above the lowest 14.7 kJ/mol
   Y: 6 Se at 2.80–2.89 Å
   Mg: 4 Se at 2.50–2.58 Å
   Se: 1 Mg at 2.50–2.58 Å, 3 Y at 2.80–2.89 Å

4) P-1, 204.2 Å³ per formula unit, energy above the lowest 148.2 kJ/mol
   Y: 5 to 6 Se at 2.66–3.15 Å
   Mg: 4 to 5 Se at 2.47–2.89 Å
   Se: 0 to 2 Mg at 2.47–2.89 Å, 2 to 3 Y at 2.66–3.15 Å

5) Pca2_1, 169.6 Å³ per formula unit, energy above the lowest 5.8 kJ/mol
   Y: 6 to 7 Se at 2.77–3.08 Å
   Mg: 6 Se at 2.64–2.82 Å
   Se: 1 to 2 Mg at 2.64–2.82 Å, 3 to 4 Y at 2.77–3.08 Å

6) Pnma, 179.5 Å³ per formula unit, energy above the lowest 41.5 kJ/mol
   Y: 6 Se at 2.75–2.92 Å
   Mg: 5 Se at 2.65–2.73 Å
   Se: 0 to 3 Mg at 2.65–2.73 Å, 2 to 4 Y at 2.75–2.92 Å